Relaxed crystal structures (computed, machine-learned potential, ±0.05 eV per atom)

### NbMoBi2
Space group Cm (No. 8), 8 atoms in the conventional cell
Cell: a = 10.129 Å, b = 3.381 Å, c = 5.256 Å, β = 108.66 °
Nb ×2; neighbours 4 Mo at 2.71–3.96 Å, 7 Bi at 2.85–3.20 Å, 2 Nb at 3.38 Å
Bi ×2; neighbours 3 Nb at 2.85–3.02 Å, 4 Mo at 3.14 Å, 6 Bi at 3.33–3.38 Å
Bi ×2; neighbours 3 Mo at 2.86–2.98 Å, 4 Nb at 3.11–3.20 Å, 6 Bi at 3.33–3.38 Å
Mo ×2; neighbours 4 Nb at 2.71–3.96 Å, 7 Bi at 2.86–3.16 Å, 2 Mo at 3.38 Å
Volume 85.3 Å³ per formula unit, formation energy 1.43 eV per formula unit

---

### Bi26Mo10O69
Space group P1 (No. 1), 105 atoms in the conventional cell
Cell: a = 5.823 Å, b = 11.718 Å, c = 24.442 Å, α = 101.83 °, β = 90.18 °, γ = 90.24 °
Bi: neighbours 5 to 7 O at 2.08–2.92 Å
Mo: neighbours 4 to 5 O at 1.73–2.62 Å
O: neighbours 1 to 4 Bi at 2.08–2.92 Å, 0 to 2 Mo at 1.73–2.62 Å, 0 to 1 O at 1.49 Å
Volume 1632.4 Å³ per formula unit, formation energy −158.94 eV per formula unit

---

### BiMo2O10
Space group P2_1/m (No. 11), 26 atoms in the conventional cell
Cell: a = 5.776 Å, b = 11.566 Å, c = 6.191 Å, β = 114.95 °
Bi ×2; neighbours 10 O at 2.23–2.87 Å
Mo ×4; neighbours 5 O at 1.70–2.07 Å
O ×2; neighbours 2 O at 1.34 Å, 1 Bi at 2.87 Å
O ×2; neighbours 2 Mo at 1.98 Å, 1 Bi at 2.23 Å
O ×4; neighbours 2 Mo at 1.90–2.07 Å, 1 Bi at 2.39 Å
O ×4; neighbours 1 O at 1.34 Å, 1 Bi at 2.37 Å
O ×4; neighbours 1 Mo at 1.72 Å, 1 Bi at 2.58 Å
O ×4; neighbours 1 Mo at 1.70 Å, 1 Bi at 2.87 Å
Volume 187.5 Å³ per formula unit, formation energy −17.34 eV per formula unit